# Crystal structures of CaMnO3 (computed, ±3 kJ/mol)

A) P6_3/mmc, 54.4 Å³ per formula unit, relative energy 33.3 kJ/mol; a = 5.292 Å, c = 8.973 Å
   Ca (0.000, 0.000, 0.000): 12 O at 2.65–2.76 Å
   Ca (0.667, 0.333, 0.750): 12 O at 2.65–2.71 Å
   Mn (0.667, 0.333, 0.385): 6 O at 1.84–1.89 Å, 1 Mn at 2.43 Å
   O (0.500, 0.000, 0.000): 2 Mn at 1.84 Å, 4 Ca at 2.65–2.71 Å
   O (0.175, 0.351, 0.750): 2 Mn at 1.89 Å, 4 Ca at 2.65–2.76 Å

B) Pnma, 51.3 Å³ per formula unit, relative energy 0.0 kJ/mol; a = 5.276 Å, b = 7.420 Å, c = 5.237 Å
   Ca (0.540, 0.250, 0.507): 10 O at 2.30–2.96 Å
   Mn (0.500, 0.000, 0.000): 6 O at 1.89 Å
   O (0.987, 0.250, 0.429): 2 Mn at 1.89 Å, 4 Ca at 2.30–2.96 Å
   O (0.789, 0.036, 0.790): 2 Mn at 1.90 Å, 3 Ca at 2.32–2.57 Å

C) Pm-3m, 51.6 Å³ per formula unit, relative energy 29.3 kJ/mol; a = 3.724 Å
   Ca (0.500, 0.500, 0.500): 12 O at 2.63 Å
   Mn (0.000, 0.000, 0.000): 6 O at 1.86 Å
   O (0.500, 0.000, 0.000): 2 Mn at 1.86 Å, 4 Ca at 2.63 Å


# Crystal structures of CaMnSb2

a) P2_1/m, 102.3 Å³ per formula unit, relative energy 0.0 kJ/mol; a = 4.325 Å, b = 4.309 Å, c = 10.978 Å, β = 90.7 °
   Ca (0.241, 0.750, 0.726): 8 Sb at 3.26–3.31 Å, 4 Mn at 3.70 Å, 4 Ca at 4.31–4.32 Å
   Mn (0.250, 0.250, 1.000): 4 Sb at 2.76 Å, 4 Mn at 3.05 Å, 4 Ca at 3.70 Å
   Sb (0.270, 0.250, 0.499): 4 Sb at 2.93–3.18 Å, 4 Ca at 3.26–3.30 Å
   Sb (0.255, 0.750, 0.157): 4 Mn at 2.76 Å, 4 Ca at 3.31 Å

b) Pnma, 102.3 Å³ per formula unit, relative energy 0.0 kJ/mol; a = 21.960 Å, b = 4.308 Å, c = 4.325 Å
   Ca (0.613, 0.750, 0.233): 8 Sb at 3.27–3.31 Å, 4 Mn at 3.70 Å, 4 Ca at 4.31–4.33 Å
   Mn (0.750, 0.750, 0.734): 4 Sb at 2.76 Å, 4 Mn at 3.05 Å, 4 Ca at 3.70 Å
   Sb (0.501, 0.750, 0.730): 4 Sb at 2.93–3.18 Å, 4 Ca at 3.27–3.30 Å
   Sb (0.829, 0.750, 0.234): 4 Mn at 2.76 Å, 4 Ca at 3.31 Å


# Crystal structures of CaMo2O4 (±5 kJ/mol)

1) Pm, 83.5 Å³ per formula unit, relative energy 0.0 kJ/mol
   Ca: 6 O at 2.26–2.44 Å
   Mo: 6 O at 2.03–2.18 Å, 3 Mo at 2.50–2.66 Å
   O: 3 Mo at 2.03–2.18 Å, 1 to 2 Ca at 2.26–2.44 Å

2) Cm, 86.9 Å³ per formula unit, relative energy 265.5 kJ/mol
   Ca: 6 O at 2.27–2.33 Å
   Mo: 4 to 6 O at 1.91–2.59 Å, 1 Mo at 2.28–2.52 Å
   O: 2 to 3 Mo at 1.91–2.59 Å, 1 to 2 Ca at 2.27–2.33 Å

3) Pnma, 76.9 Å³ per formula unit, relative energy 100.1 kJ/mol
   Ca: 8 O at 2.32–2.60 Å
   Mo: 6 O at 2.06–2.17 Å, 0 to 2 Mo at 2.61 Å
   O: 3 Mo at 2.06–2.17 Å, 2 Ca at 2.32–2.60 Å

4) P1, 81.1 Å³ per formula unit, relative energy 123.2 kJ/mol
   Ca: 6 to 8 O at 2.17–3.07 Å
   Mo: 6 O at 2.03–2.45 Å, 1 to 2 Mo at 2.47–2.67 Å
   O: 2 to 4 Mo at 2.03–2.45 Å, 1 to 3 Ca at 2.17–3.07 Å

5) P1, 87.5 Å³ per formula unit, relative energy 234.1 kJ/mol
   Ca: 4 to 6 O at 2.13–3.07 Å
   Mo: 3 to 6 O at 1.91–2.71 Å, 0 to 2 Mo at 2.23–2.76 Å
   O: 2 to 4 Mo at 1.91–2.71 Å, 0 to 2 Ca at 2.13–3.07 Å

6) P1, 86.4 Å³ per formula unit, relative energy 239.8 kJ/mol
   Ca: 5 to 8 O at 2.16–2.93 Å
   Mo: 3 to 6 O at 1.88–2.67 Å, 1 to 3 Mo at 2.30–2.80 Å
   O: 1 to 3 Mo at 1.88–2.67 Å, 1 to 2 Ca at 2.16–2.93 Å

7) Cm, 82.4 Å³ per formula unit, relative energy 130.2 kJ/mol
   Ca: 4 to 7 O at 2.05–2.71 Å
   Mo: 6 O at 2.09–2.17 Å, 3 Mo at 2.67–2.83 Å
   O: 3 Mo at 2.09–2.17 Å, 1 to 2 Ca at 2.05–2.71 Å

8) Cmcm, 79.1 Å³ per formula unit, relative energy 137.0 kJ/mol
   Ca: 9 O at 2.29–3.13 Å
   Mo: 6 O at 2.06–2.18 Å, 1 Mo at 2.47 Å
   O: 2 to 4 Mo at 2.06–2.18 Å, 2 to 3 Ca at 2.29–3.13 Å